# Mixtures of solids and their lowest-energy products at 0 K (calculated, from a machine-learned potential)

BeTe + Zn = Be + ZnTe
Formation energies (eV): BeTe -1.117; Zn 0.000; Be 0.000; ZnTe -1.214.
ΔE = 1×(0.000) + 1×(-1.214) − 1×(-1.117) − 1×(0.000) ≈ -0.10 ± 0.12 eV

FeBr3 + TmBr3: no products of lower energy found

TiO2 + Ag: no products of lower energy found

2 YCl3 + RbCl = RbY2Cl7
Formation energies (eV): YCl3 -10.55; RbCl -4.52; RbY2Cl7 -26.31.
ΔE = 1×(-26.31) − 2×(-10.55) − 1×(-4.52) = -0.69 ± 0.07 eV

---

CsI + BaI2: no products of lower energy found

TcCl4 + 2 Zn → Tc + 2 ZnCl2
Formation energies (kcal/mol): TcCl4 -93.0; Zn 0.0; Tc 0.0; ZnCl2 -100.4.
ΔE = 1×(0.0) + 2×(-100.4) − 1×(-93.0) − 2×(0.0) ≈ -108 ± 3 kcal/mol

2 ZnS + Th → 2 Zn + ThS2
Formation energies (kcal/mol): ZnS -48; Th 0; Zn 0; ThS2 -159.
ΔE = 2×(0) + 1×(-159) − 2×(-48) − 1×(0) = -63 ± 10 kcal/mol

UCl6 + RbCl: no products of lower energy found

CeN + Tb → Ce + TbN
Formation energies (kcal/mol): CeN -73.6; Tb 0.0; Ce 0.0; TbN -84.3.
ΔE = 1×(0.0) + 1×(-84.3) − 1×(-73.6) − 1×(0.0) ≈ -11 ± 6 kcal/mol

6 Ta2O5 + 3 Ho2O3 → HoTa7O19 + 5 HoTaO4
Formation energies (kcal/mol): Ta2O5 -495.3; Ho2O3 -451.2; HoTa7O19 -1983.7; HoTaO4 -495.4.
ΔE = 1×(-1983.7) + 5×(-495.4) − 6×(-495.3) − 3×(-451.2) ≈ -135 ± 15 kcal/mol

---

SbF5 + Pt: no products of lower energy found
MoCl6 + CeCl3: no products of lower energy found
IrO2 + Ag: no products of lower energy found
PdS + H2S: no products of lower energy found

---

7 Ce2O3 + 21 Pd → Ce5O9 + 6 CeO2 + 3 CePd7   -258 ± 80 kJ/mol
As2Te3 + 6 K → 2 As + 3 K2Te   -1026 ± 40 kJ/mol
CdI2 + NbI5: no products of lower energy found
EuI2 + Ti: no products of lower energy found